Mixtures of solids and their lowest-energy products at 0 K (computed)

5 GeS2 + 6 Tb2S3 -> Tb12Ge5S28   -24 ± 90 kJ/mol
19 Ga2Te3 + 38 SiTe2 -> 22 Te + 19 Ga2Te5 + 2 Si19Te8   -450 ± 150 kJ/mol
Tb2O3 + Tc: no products of lower energy found
Rb2O + Ba -> 2 Rb + BaO   -229 ± 8 kJ/mol


2 EuSe + 3 GeSe → Ge + Eu2Ge2Se5
Formation energies (kcal/mol): EuSe -109.1; GeSe -11.2; Ge 0.0; Eu2Ge2Se5 -258.8.
ΔE = 1×(0.0) + 1×(-258.8) − 2×(-109.1) − 3×(-11.2) ≈ -7 ± 9 kcal/mol

DyCl3 + PaCl5: no products of lower energy found

Np2Se5 + Sc2Se3: no products of lower energy found

Cr2Se3 + PbSe: no products of lower energy found

3 HfBr4 + 4 Pm → 3 Hf + 4 PmBr3
Formation energies (kcal/mol): HfBr4 -169; Pm 0; Hf 0; PmBr3 -190.
ΔE = 3×(0) + 4×(-190) − 3×(-169) − 4×(0) = -253 ± 9 kcal/mol

WBr4 + 2 Zn → W + 2 ZnBr2
Formation energies (kcal/mol): WBr4 -59.70; Zn 0.00; W 0.00; ZnBr2 -76.58.
ΔE = 1×(0.00) + 2×(-76.58) − 1×(-59.70) − 2×(0.00) ≈ -93 ± 3 kcal/mol

UCl6 + PaCl5: no products of lower energy found

ReO2 + Tc → Re + TcO2
Formation energies (kcal/mol): ReO2 -107; Tc 0; Re 0; TcO2 -107.
ΔE = 1×(0) + 1×(-107) − 1×(-107) − 1×(0) = 0 ± 1.8 kcal/mol